# Crystal structure (computed, ±3 kJ/mol per atom)

AlSb3Se2ClO8
Space group P1 (No. 1), 30 atoms in the conventional cell
Cell: a = 6.968 Å, b = 8.068 Å, c = 10.247 Å, α = 68.37 °, β = 82.76 °, γ = 83.56 °
Al ×1 at 0.5747 0.4295 0.5646; neighbours 4 O at 1.73–1.79 Å
Al ×1 at 0.3659 0.0926 0.9928; neighbours 5 O at 1.78–1.91 Å
Sb ×1 at 0.0931 0.7531 0.1494; neighbours 3 O at 1.92–2.21 Å
Sb ×1 at 0.9461 0.7607 0.7526; neighbours 2 O at 2.14–2.38 Å, 1 Cl at 2.47 Å
Sb ×1 at 0.9956 0.2003 0.2646; neighbours 2 O at 1.95–2.05 Å, 1 Cl at 2.42 Å
Sb ×1 at 0.9038 0.0160 0.8912; neighbours 1 O at 2.19 Å
Sb ×1 at 0.0354 0.4812 0.4455; neighbours 3 O at 1.96–2.39 Å
Sb ×1 at 0.0320 0.3514 0.7449; neighbours 1 O at 2.09 Å
Se ×1 at 0.6187 0.9527 0.2676; neighbours 3 O at 1.68–1.72 Å
Se ×1 at 0.4751 0.4518 0.2681; neighbours 3 O at 1.69–1.72 Å
Se ×1 at 0.4877 0.0065 0.7180; neighbours 3 O at 1.69–1.74 Å
Se ×1 at 0.4284 0.5156 0.8433; neighbours 3 O at 1.67–1.74 Å
Cl ×1 at 0.8199 0.5643 0.9884; neighbours 1 Sb at 2.47 Å
Cl ×1 at 0.1241 0.9503 0.4565; neighbours 1 Sb at 2.42 Å
O ×1 at 0.8862 0.3389 0.3808; neighbours 2 Sb at 1.95 Å
O ×1 at 0.4714 0.5306 0.4034; neighbours 1 Se at 1.72 Å, 1 Al at 1.76 Å
O ×1 at 0.5482 0.0085 0.8767; neighbours 1 Se at 1.74 Å, 1 Al at 1.87 Å
O ×1 at 0.8137 0.8144 0.2559; neighbours 1 Se at 1.68 Å, 1 Sb at 2.21 Å
O ×1 at 0.2569 0.6779 0.8406; neighbours 1 Se at 1.67 Å, 1 Sb at 2.38 Å
O ×1 at 0.3238 0.3314 0.9599; neighbours 1 Se at 1.70 Å, 1 Al at 1.82 Å
O ×1 at 0.2068 0.9650 0.1362; neighbours 1 Al at 1.78 Å, 1 Sb at 1.92 Å
O ×1 at 0.7230 0.1104 0.3067; neighbours 1 Se at 1.72 Å, 1 Sb at 2.05 Å
O ×1 at 0.5901 0.1948 0.6096; neighbours 1 Se at 1.69 Å, 1 Al at 1.77 Å
O ×1 at 0.2757 0.3329 0.3307; neighbours 1 Se at 1.70 Å, 1 Sb at 2.39 Å
O ×1 at 0.7913 0.5128 0.5668; neighbours 1 Al at 1.73 Å, 1 Sb at 2.03 Å
O ×1 at 0.1923 0.1164 0.8552; neighbours 1 Al at 1.91 Å, 2 Sb at 2.09–2.19 Å
O ×1 at 0.3901 0.6407 0.1444; neighbours 1 Se at 1.69 Å, 1 Sb at 2.17 Å
O ×1 at 0.6565 0.8478 0.6973; neighbours 1 Se at 1.69 Å, 1 Sb at 2.14 Å
O ×1 at 0.5752 0.0714 0.0985; neighbours 1 Se at 1.69 Å, 1 Al at 1.88 Å
O ×1 at 0.3989 0.4802 0.6895; neighbours 1 Se at 1.74 Å, 1 Al at 1.79 Å
Volume 265.0 Å³ per formula unit, formation energy -1849 kJ/mol